## Crystal structures (computed, ±0.03 eV per atom)

### CsMg14HfO15
Space group Pmm2 (No. 25), 31 atoms in the conventional cell
Cell: a = 4.110 Å, b = 8.359 Å, c = 11.859 Å
Cs ×1 at 0.5000 0.0000 0.9363; neighbours 5 O at 2.86–3.37 Å
Hf ×1 at 0.5000 0.5000 0.0758; neighbours 5 O at 1.99–2.46 Å
Mg ×1 at 0.5000 0.0000 0.4671; neighbours 6 O at 1.97–2.19 Å
Mg ×1 at 0.5000 0.5000 0.4606; neighbours 5 O at 2.06–2.10 Å
Mg ×2 at 0.0000 0.7742 0.1172; neighbours 5 O at 1.89–2.30 Å
Mg ×2 at 0.0000 0.7499 0.4678; neighbours 6 O at 2.06–2.14 Å
Mg ×1 at 0.0000 0.0000 0.6409; neighbours 5 O at 2.02–2.08 Å
Mg ×1 at 0.0000 0.5000 0.6557; neighbours 3 O at 2.10–2.24 Å
Mg ×1 at 0.0000 0.0000 0.2826; neighbours 6 O at 2.07–2.23 Å
Mg ×1 at 0.0000 0.5000 0.2888; neighbours 6 O at 2.06–2.18 Å
Mg ×2 at 0.5000 0.7547 0.6452; neighbours 4 O at 2.05–2.09 Å
Mg ×2 at 0.5000 0.7593 0.2866; neighbours 6 O at 2.02–2.17 Å
O ×1 at 0.5000 0.0000 0.6521; neighbours 5 Mg at 2.05–2.19 Å, 1 Cs at 3.37 Å
O ×1 at 0.5000 0.0000 0.3010; neighbours 5 Mg at 1.97–2.07 Å
O ×1 at 0.5000 0.5000 0.2836; neighbours 5 Mg at 2.06–2.17 Å, 1 Hf at 2.46 Å
O ×2 at 0.0000 0.7512 0.6474; neighbours 5 Mg at 2.06–2.13 Å
O ×2 at 0.0000 0.7489 0.2876; neighbours 6 Mg at 2.03–2.14 Å
O ×1 at 0.0000 0.0000 0.1040; neighbours 3 Mg at 1.89–2.12 Å, 2 Cs at 2.86 Å
O ×1 at 0.0000 0.5000 0.1052; neighbours 2 Hf at 2.08 Å, 3 Mg at 2.18–2.30 Å
O ×1 at 0.0000 0.0000 0.4705; neighbours 6 Mg at 2.02–2.23 Å
O ×1 at 0.0000 0.5000 0.4670; neighbours 6 Mg at 2.06–2.24 Å
O ×2 at 0.5000 0.7329 0.1086; neighbours 1 Hf at 1.99 Å, 3 Mg at 2.09–2.12 Å, 1 Cs at 3.03 Å
O ×2 at 0.5000 0.7467 0.4690; neighbours 6 Mg at 2.06–2.17 Å
Volume 407.4 Å³ per formula unit, formation energy -85.84 eV per formula unit

---

### LiFe2F5
Space group Cmcm (No. 63), 32 atoms in the conventional cell
Cell: a = 4.004 Å, b = 10.132 Å, c = 9.941 Å
Li ×4 at 0.0000 0.1783 0.2500; neighbours 6 F at 1.87–2.23 Å
Fe ×8 at 0.0000 0.1412 0.5695; neighbours 6 F at 1.99–2.16 Å
F ×8 at 0.0000 0.0495 0.1155; neighbours 1 Li at 1.87 Å, 2 Fe at 1.99–2.06 Å
F ×8 at 0.0000 0.3069 0.0678; neighbours 3 Fe at 2.07–2.16 Å, 1 Li at 2.23 Å
F ×4 at 0.0000 0.2412 0.7500; neighbours 2 Fe at 2.06 Å, 2 Li at 2.16 Å
Volume 100.8 Å³ per formula unit, formation energy -20.68 eV per formula unit

---

### WPO5
Space group Pna2_1 (No. 33), 28 atoms in the conventional cell
Cell: a = 11.206 Å, b = 6.597 Å, c = 5.264 Å
P ×4 at 0.1554 0.5279 0.5139; neighbours 4 O at 1.52 Å
W ×4 at 0.4394 0.3329 0.5059; neighbours 6 O at 1.85–2.00 Å
O ×4 at 0.9969 0.0101 0.2426; neighbours 2 W at 1.85 Å
O ×4 at 0.1220 0.6605 0.2897; neighbours 1 P at 1.52 Å, 1 W at 2.00 Å
O ×4 at 0.2881 0.4808 0.5007; neighbours 1 P at 1.52 Å, 1 W at 1.96 Å
O ×4 at 0.4134 0.8286 0.0044; neighbours 1 P at 1.53 Å, 1 W at 1.96 Å
O ×4 at 0.3694 0.1336 0.2649; neighbours 1 P at 1.52 Å, 1 W at 1.99 Å
Volume 97.3 Å³ per formula unit, formation energy -15.96 eV per formula unit

---

### K2PrCPO7
Space group P2_1/m (No. 11), 24 atoms in the conventional cell
Cell: a = 5.445 Å, b = 7.265 Å, c = 10.088 Å, β = 91.11 °
K ×4 at 0.7444 0.0210 0.2934; neighbours 7 O at 2.56–3.47 Å
Pr ×2 at 0.2054 0.7500 0.1088; neighbours 7 O at 2.35–3.02 Å
P ×2 at 0.2958 0.2500 0.0724; neighbours 4 O at 1.54 Å
C ×2 at 0.2537 0.7500 0.3902; neighbours 3 O at 1.25–1.31 Å
O ×2 at 0.7148 0.2500 0.4872; neighbours 1 C at 1.25 Å, 2 K at 2.57 Å
O ×2 at 0.0389 0.7500 0.3322; neighbours 1 C at 1.30 Å, 1 Pr at 2.44 Å, 2 K at 2.56 Å
O ×2 at 0.4374 0.7500 0.3083; neighbours 1 C at 1.31 Å, 1 Pr at 2.35 Å, 2 K at 2.59 Å
O ×4 at 0.1806 0.0763 0.1320; neighbours 1 P at 1.54 Å, 1 Pr at 2.39 Å, 2 K at 2.93–3.47 Å
O ×2 at 0.7554 0.7500 0.0794; neighbours 1 P at 1.55 Å, 2 Pr at 2.46–3.02 Å, 2 K at 2.92 Å
O ×2 at 0.5771 0.2500 0.0944; neighbours 1 P at 1.54 Å, 1 Pr at 2.39 Å, 2 K at 2.75 Å
Volume 199.5 Å³ per formula unit, formation energy -31.43 eV per formula unit

---

### LiFeP2O7
Space group C2/c (No. 15), 88 atoms in the conventional cell
Cell: a = 9.532 Å, b = 8.074 Å, c = 13.170 Å, β = 110.37 °
Li ×8 at 0.3711 0.3910 0.8476; neighbours 4 O at 2.02–2.10 Å
Fe ×8 at 0.3647 0.2353 0.3612; neighbours 6 O at 1.94–2.05 Å
P ×8 at 0.6708 0.5796 0.8634; neighbours 4 O at 1.50–1.58 Å
P ×8 at 0.8735 0.4587 0.0729; neighbours 4 O at 1.50–1.60 Å
O ×8 at 0.4886 0.0469 0.3557; neighbours 1 P at 1.50 Å, 1 Fe at 1.94 Å
O ×8 at 0.2041 0.7771 0.3025; neighbours 1 P at 1.50 Å, 1 Li at 2.02 Å, 1 Fe at 2.05 Å
O ×8 at 0.2599 0.9287 0.1277; neighbours 1 P at 1.52 Å, 1 Fe at 2.00 Å, 1 Li at 2.02 Å
O ×8 at 0.2036 0.4102 0.0209; neighbours 2 P at 1.58–1.60 Å
O ×8 at 0.4086 0.8048 0.0199; neighbours 1 P at 1.52 Å, 1 Fe at 2.01 Å
O ×8 at 0.8166 0.9119 0.6852; neighbours 1 P at 1.52 Å, 1 Fe at 2.01 Å, 1 Li at 2.02 Å
O ×8 at 0.5203 0.5911 0.8792; neighbours 1 P at 1.52 Å, 1 Fe at 1.99 Å, 1 Li at 2.10 Å
Volume 118.8 Å³ per formula unit, formation energy -26.54 eV per formula unit

---

### Ag10CuPb3O12
Space group P1 (No. 1), 26 atoms in the conventional cell
Cell: a = 5.758 Å, b = 8.508 Å, c = 8.606 Å, α = 95.20 °, β = 108.54 °, γ = 109.74 °
Cu ×1 at 0.5909 0.5793 0.5785; neighbours 6 O at 1.98–2.35 Å
Ag ×1 at 0.2588 0.2533 0.7451; neighbours 2 O at 2.08–2.10 Å
Ag ×1 at 0.2381 0.7577 0.2514; neighbours 2 O at 2.07–2.10 Å
Ag ×1 at 0.7581 0.2556 0.7490; neighbours 2 O at 2.09–2.11 Å
Ag ×1 at 0.7334 0.7442 0.2544; neighbours 2 O at 2.09–2.11 Å
Ag ×1 at 0.7473 0.9940 0.5048; neighbours 2 O at 2.10–2.11 Å
Ag ×1 at 0.7520 0.4994 0.0059; neighbours 2 O at 2.05–2.09 Å
Ag ×1 at 0.2485 0.6065 0.8653; neighbours 3 O at 2.21–2.32 Å
Ag ×1 at 0.2636 0.1307 0.3953; neighbours 3 O at 2.24–2.29 Å
Ag ×1 at 0.2528 0.8761 0.6127; neighbours 3 O at 2.25–2.32 Å
Ag ×1 at 0.2416 0.3870 0.1118; neighbours 3 O at 2.22–2.30 Å
Pb ×1 at 0.5808 0.0837 0.0860; neighbours 6 O at 2.15–2.20 Å
Pb ×1 at 0.9309 0.4280 0.4244; neighbours 6 O at 2.11–2.26 Å
Pb ×1 at 0.9059 0.9036 0.9075; neighbours 6 O at 2.10–2.22 Å
O ×1 at 0.2352 0.5367 0.3338; neighbours 2 Ag at 2.07–2.22 Å, 1 Pb at 2.11 Å, 1 Cu at 2.32 Å
O ×1 at 0.2546 0.0365 0.8458; neighbours 2 Ag at 2.10–2.32 Å, 2 Pb at 2.20 Å
O ×1 at 0.8573 0.6580 0.4741; neighbours 1 Cu at 1.98 Å, 2 Ag at 2.09–2.25 Å, 1 Pb at 2.17 Å
O ×1 at 0.8636 0.1484 0.9593; neighbours 2 Ag at 2.11–2.30 Å, 2 Pb at 2.19 Å
O ×1 at 0.6265 0.8262 0.6536; neighbours 1 Cu at 2.06 Å, 2 Ag at 2.10–2.26 Å, 1 Pb at 2.14 Å
O ×1 at 0.6240 0.3430 0.1602; neighbours 2 Ag at 2.09–2.27 Å, 2 Pb at 2.15–2.26 Å
O ×1 at 0.2797 0.4694 0.6450; neighbours 1 Cu at 2.01 Å, 2 Ag at 2.08–2.22 Å, 1 Pb at 2.18 Å
O ×1 at 0.2392 0.9754 0.1544; neighbours 2 Ag at 2.10–2.29 Å, 2 Pb at 2.16–2.22 Å
O ×1 at 0.6409 0.3573 0.5395; neighbours 1 Cu at 2.02 Å, 2 Ag at 2.09–2.24 Å, 1 Pb at 2.15 Å
O ×1 at 0.6228 0.8427 0.0383; neighbours 2 Ag at 2.11–2.32 Å, 2 Pb at 2.16–2.21 Å
O ×1 at 0.8632 0.1537 0.3458; neighbours 2 Ag at 2.11–2.29 Å, 2 Pb at 2.19–2.23 Å
O ×1 at 0.8903 0.6537 0.8581; neighbours 2 Ag at 2.05–2.21 Å, 1 Pb at 2.10 Å, 1 Cu at 2.35 Å
Volume 366.8 Å³ per formula unit, formation energy -12.80 eV per formula unit

## Crystal structures (±5 kJ/mol per atom)

### Be3Ti2Ga
Space group R-3m (No. 166), 18 atoms in the conventional cell
Cell: a = 4.661 Å, c = 11.551 Å
Ti ×6 at 0.0000 0.0000 0.1229; neighbours 9 Be at 2.73–2.78 Å, 3 Ga at 2.74 Å, 4 Ti at 2.84–2.87 Å
Be ×9 at 0.0000 0.5000 0.0000; neighbours 4 Be at 2.33 Å, 2 Ga at 2.35 Å, 6 Ti at 2.73–2.78 Å
Ga ×3 at 0.3333 0.6667 0.1667; neighbours 6 Be at 2.35 Å, 6 Ti at 2.74 Å
Volume 72.4 Å³ per formula unit, formation energy -159 kJ/mol

### SrAl2Cl8
Space group P2/c (No. 13), 22 atoms in the conventional cell
Cell: a = 6.764 Å, b = 6.936 Å, c = 12.768 Å, β = 92.65 °
Sr ×2 at 0.0000 0.1681 0.2500; neighbours 8 Cl at 2.99–3.04 Å
Al ×4 at 0.8164 0.2576 0.5847; neighbours 4 Cl at 2.14 Å
Cl ×4 at 0.7375 0.5100 0.6692; neighbours 1 Al at 2.14 Å, 1 Sr at 3.01 Å
Cl ×4 at 0.7616 0.3232 0.4223; neighbours 1 Al at 2.14 Å, 1 Sr at 2.99 Å
Cl ×4 at 0.1174 0.8271 0.1166; neighbours 1 Al at 2.14 Å, 1 Sr at 3.04 Å
Cl ×4 at 0.6493 0.9860 0.1334; neighbours 1 Al at 2.14 Å, 1 Sr at 3.02 Å
Volume 299.2 Å³ per formula unit, formation energy -2289 kJ/mol